Crystal structures of SrGa2O4 (computed, from a machine-learned potential, ±7 meV/atom)

a) P2_1/c, 99.4 Å³ per formula unit, relative energy 1 meV/atom; a = 8.347 Å, b = 8.961 Å, c = 10.655 Å, β = 94.0 °
   Sr: 7 to 8 O at 2.45–3.20 Å
   Ga: 4 O at 1.82–1.86 Å
   O: 2 Ga at 1.82–1.86 Å, 1 to 2 Sr at 2.45–3.20 Å

b) P2_1/c, 97.6 Å³ per formula unit, relative energy 0 meV/atom; a = 8.072 Å, b = 10.722 Å, c = 11.951 Å, β = 131.0 °
   Sr: 7 to 8 O at 2.40–3.26 Å
   Ga: 4 O at 1.81–1.89 Å
   O: 2 Ga at 1.81–1.89 Å, 1 to 2 Sr at 2.40–3.26 Å


Sr2EGa in Fm-3m (No. 225): E = Zn, Cd and Hg (±1.2 kcal/mol per atom)

{"compound": "Sr2ZnGa", "a (Å)": "7.756", "volume per formula unit (Å³)": "116.6", "formation energy from the elements (kcal/mol)": "-25"}
{"compound": "Sr2CdGa", "a (Å)": "7.880", "volume per formula unit (Å³)": "122.3", "formation energy from the elements (kcal/mol)": "-30"}
{"compound": "Sr2HgGa", "a (Å)": "7.806", "volume per formula unit (Å³)": "118.9", "formation energy from the elements (kcal/mol)": "-44"}


Crystal structures of Sr4CaMn2Ga2O11 (±3 kcal/mol)

1) P1, 276.8 Å³ per formula unit, relative energy 0.0 kcal/mol
   Sr: 6 to 9 O at 2.42–3.24 Å
   Ca: 6 O at 2.26–2.56 Å
   Mn: 4 to 5 O at 1.77–2.09 Å
   Ga: 4 to 5 O at 1.82–2.29 Å
   O: 0 to 2 Mn at 1.77–2.09 Å, 1 to 4 Sr at 2.42–3.24 Å, 0 to 2 Ga at 1.82–2.29 Å, 0 to 1 Ca at 2.26–2.56 Å

2) Cm, 264.1 Å³ per formula unit, relative energy 0.7 kcal/mol
   Sr: 8 to 11 O at 2.46–3.27 Å
   Ca: 6 O at 2.25–2.36 Å
   Mn: 5 O at 1.94–2.02 Å
   Ga: 5 O at 1.84–2.00 Å
   O: 0 to 2 Ga at 1.84–2.00 Å, 0 to 1 Ca at 2.25–2.36 Å, 2 to 4 Sr at 2.46–3.27 Å, 0 to 2 Mn at 1.94–2.02 Å

3) C2, 262.5 Å³ per formula unit, relative energy 11.8 kcal/mol
   Sr: 9 O at 2.41–3.25 Å
   Ca: 6 O at 2.22–2.37 Å
   Mn: 5 to 6 O at 1.89–2.31 Å
   Ga: 4 O at 1.80–1.92 Å
   O: 0 to 2 Ga at 1.80–1.92 Å, 0 to 2 Mn at 1.89–2.31 Å, 0 to 1 Ca at 2.22–2.37 Å, 2 to 4 Sr at 2.41–3.25 Å


Relaxed crystal structure (±0.7 kcal/mol per atom)

Sr4MgMn2Ga2O11
Space group C2 (No. 5), 40 atoms in the conventional cell
Cell: a = 8.074 Å, b = 8.354 Å, c = 8.750 Å, β = 116.67 °
Sr ×4 at 0.6429 0.0073 0.2805
Sr ×4 at 0.6554 0.4862 0.3050
Mg ×2 at 0.0000 0.8059 0.0000
Mn ×2 at 0.5000 0.7460 0.5000
Mn ×2 at 0.0000 0.7453 0.5000
Ga ×4 at 0.6921 0.7264 0.0057
O ×4 at 0.7545 0.2411 0.1765
O ×4 at 0.9125 0.7406 0.2031
O ×4 at 0.2796 0.7483 0.5345
O ×2 at 0.5000 0.5123 0.5000
O ×2 at 0.5000 0.9799 0.5000
O ×2 at 0.5000 0.8530 0.0000
O ×4 at 0.8761 0.0146 0.0099
Volume 263.7 Å³ per formula unit, formation energy −1160 kcal/mol


Crystal structures of SrAlGa (±0.5 kcal/mol)

a) I4mm, 73.4 Å³ per formula unit, energy above the lowest 15.9 kcal/mol; a = 3.541 Å, c = 11.699 Å
   Sr (0.000, 0.000, 0.002): 5 Ga at 3.37–3.59 Å, 5 Al at 3.42–3.52 Å, 4 Sr at 3.54 Å
   Al (0.500, 0.500, 0.803): 4 Ga at 2.80 Å, 5 Sr at 3.42–3.52 Å
   Ga (0.500, 0.500, 0.195): 4 Al at 2.80 Å, 5 Sr at 3.37–3.59 Å

b) P-6m2, 79.3 Å³ per formula unit, energy above the lowest 0.0 kcal/mol; a = 4.392 Å, c = 4.747 Å
   Sr (0.000, 0.000, 0.000): 6 Al at 3.47 Å, 6 Ga at 3.47 Å, 8 Sr at 4.39–4.75 Å
   Al (0.333, 0.667, 0.500): 3 Ga at 2.54 Å, 6 Sr at 3.47 Å
   Ga (0.667, 0.333, 0.500): 3 Al at 2.54 Å, 6 Sr at 3.47 Å


Crystal structures of LiSr4Mn2Ga2O11 (±3 kcal/mol)

A) P1, 243.7 Å³ per formula unit, energy above the lowest 15.8 kcal/mol; a = 5.573 Å, b = 5.905 Å, c = 8.344 Å, α = 106.1 °, β = 108.5 °, γ = 96.8 °
   Sr: 9 to 11 O at 2.42–3.35 Å
   Li: 4 O at 1.77–2.42 Å
   Mn: 5 to 6 O at 1.79–2.25 Å
   Ga: 4 to 5 O at 1.82–2.04 Å
   O: 0 to 2 Ga at 1.82–2.04 Å, 0 to 1 Li at 1.77–2.42 Å, 0 to 2 Mn at 1.79–2.25 Å, 3 to 4 Sr at 2.42–3.35 Å
B) P1, 250.3 Å³ per formula unit, energy above the lowest 0.0 kcal/mol; a = 5.446 Å, b = 5.676 Å, c = 8.841 Å, α = 105.3 °, β = 107.0 °, γ = 92.0 °
   Sr: 9 to 10 O at 2.44–3.38 Å
   Li: 3 O at 1.79–1.87 Å
   Mn: 5 to 6 O at 1.74–2.20 Å
   Ga: 4 O at 1.78–1.94 Å
   O: 0 to 2 Ga at 1.78–1.94 Å, 0 to 2 Mn at 1.74–2.20 Å, 2 to 4 Sr at 2.44–3.38 Å, 0 to 1 Li at 1.79–1.87 Å
C) P1, 240.7 Å³ per formula unit, energy above the lowest 5.0 kcal/mol; a = 5.631 Å, b = 5.700 Å, c = 8.443 Å, α = 107.4 °, β = 107.8 °, γ = 95.6 °
   Sr: 10 to 11 O at 2.47–3.38 Å
   Li: 4 O at 1.82–1.90 Å
   Mn: 6 O at 1.84–2.30 Å
   Ga: 5 O at 1.86–2.06 Å
   O: 0 to 1 Li at 1.82–1.90 Å, 0 to 2 Ga at 1.86–2.06 Å, 0 to 2 Mn at 1.84–2.30 Å, 2 to 4 Sr at 2.47–3.38 Å
D) C2/m, 233.2 Å³ per formula unit, energy above the lowest 32.4 kcal/mol; a = 7.839 Å, b = 7.656 Å, c = 8.656 Å, β = 116.1 °
   Sr: 11 O at 2.50–3.27 Å
   Li: 4 O at 1.89–1.91 Å
   Mn: 6 O at 1.95–2.03 Å
   Ga: 5 O at 1.82–1.96 Å
   O: 0 to 2 Ga at 1.82–1.96 Å, 0 to 2 Mn at 1.95–2.03 Å, 4 Sr at 2.50–3.27 Å, 0 to 1 Li at 1.89–1.91 Å


Relaxed crystal structure (±0.03 eV/atom)

### Sr4MgMn2Ga2O11
Space group P1 (No. 1), 20 atoms in the conventional cell
Cell: a = 5.566 Å, b = 6.369 Å, c = 8.318 Å, α = 68.57 °, β = 70.84 °, γ = 84.55 °
Sr ×1; neighbours 9 O at 2.37–3.02 Å
Sr ×1; neighbours 8 O at 2.46–3.08 Å
Sr ×1; neighbours 8 O at 2.42–3.08 Å
Sr ×1; neighbours 8 O at 2.48–2.89 Å
Mg ×1; neighbours 5 O at 1.92–2.08 Å
Mn ×1; neighbours 6 O at 1.89–2.40 Å
Mn ×1; neighbours 5 O at 1.88–2.10 Å
Ga ×1; neighbours 5 O at 1.85–2.10 Å
Ga ×1; neighbours 4 O at 1.84–1.89 Å
O ×1; neighbours 1 Ga at 1.88 Å, 1 Mg at 2.08 Å, 1 Mn at 2.11 Å, 3 Sr at 2.73–3.02 Å
O ×1; neighbours 1 Mg at 1.92 Å, 1 Mn at 2.01 Å, 1 Ga at 2.10 Å, 3 Sr at 2.37–3.08 Å
O ×1; neighbours 1 Ga at 1.85 Å, 1 Mn at 1.90 Å, 3 Sr at 2.48–3.08 Å
O ×1; neighbours 1 Ga at 1.84 Å, 1 Mn at 1.98 Å, 3 Sr at 2.70–2.89 Å
O ×1; neighbours 2 Mn at 1.91–2.40 Å, 1 Mg at 2.05 Å, 3 Sr at 2.64–2.78 Å
O ×1; neighbours 2 Mn at 1.88–2.19 Å, 3 Sr at 2.46–2.51 Å
O ×1; neighbours 2 Mn at 1.89–2.10 Å, 3 Sr at 2.42–2.77 Å
O ×1; neighbours 1 Mn at 1.97 Å, 1 Mg at 2.08 Å, 3 Sr at 2.45–2.47 Å
O ×1; neighbours 2 Ga at 1.89–1.93 Å, 3 Sr at 2.50–2.75 Å
O ×1; neighbours 2 Ga at 1.86–2.00 Å, 3 Sr at 2.54–2.70 Å
O ×1; neighbours 1 Ga at 1.89 Å, 1 Mg at 2.06 Å, 3 Sr at 2.50–2.77 Å
Volume 259.2 Å³ per formula unit, formation energy -2.569 eV/atom


Relaxed crystal structure (±0.7 kcal/mol per atom)

Sr2GaVO6
Space group Fm-3m (No. 225), 40 atoms in the conventional cell
Cell: a = 7.661 Å
Sr ×8 at 0.7500 0.2500 0.7500; neighbours 12 O at 2.71 Å
V ×4 at 0.5000 0.0000 0.0000; neighbours 6 O at 1.87 Å
Ga ×4 at 0.0000 0.0000 0.0000; neighbours 6 O at 1.96 Å
O ×24 at 0.2561 0.0000 0.0000; neighbours 1 V at 1.87 Å, 1 Ga at 1.96 Å, 4 Sr at 2.71 Å
Volume 112.4 Å³ per formula unit, formation energy -650 kcal/mol